## Isostructural Q3OF5, Q = Mn, Fe, Co and Ni, Pmn2_1 (No. 31) (computed, from a machine-learned potential, ±3 kJ/mol per atom)

- Mn3OF5: a 3.261 Å, b 4.744 Å, c 14.205 Å, Q–O distance 1.75 Å, formation energy -2363 kJ/mol
- Fe3OF5: a 3.128 Å, b 4.712 Å, c 14.096 Å, Q–O distance 1.88 Å, formation energy -2021 kJ/mol
- Co3OF5: a 3.122 Å, b 4.620 Å, c 13.884 Å, Q–O distance 1.73 Å, formation energy -1781 kJ/mol
- Ni3OF5: a 3.041 Å, b 4.612 Å, c 13.846 Å, Q–O distance 1.87 Å, formation energy -1686 kJ/mol